## Crystal structures (computed, ±0.03 eV per atom)

CsMo3I3Cl4
Space group P31c (No. 159), 44 atoms in the conventional cell
Cell: a = 10.302 Å, c = 15.477 Å
Cs ×2 at 0.0000 0.0000 0.9899; neighbours 6 I at 3.69–3.74 Å, 3 Cl at 4.38 Å
Cs ×2 at 0.6667 0.3333 0.7208; neighbours 6 Cl at 3.82–4.05 Å, 6 I at 3.98 Å
Mo ×6 at 0.4820 0.6713 0.7808; neighbours 4 Cl at 2.45–2.47 Å, 4 Mo at 2.59–2.62 Å, 1 I at 2.80 Å
Mo ×6 at 0.4756 0.8168 0.6436; neighbours 4 Cl at 2.46–2.47 Å, 4 Mo at 2.59–2.62 Å, 1 I at 2.79 Å
I ×6 at 0.9534 0.2959 0.8775; neighbours 1 Mo at 2.80 Å, 2 Cs at 3.74–3.99 Å
I ×6 at 0.6853 0.0594 0.5466; neighbours 1 Mo at 2.79 Å, 2 Cs at 3.69–3.98 Å
Cl ×6 at 0.6172 0.6831 0.6464; neighbours 3 Mo at 2.46–2.47 Å, 2 Cs at 4.05–4.38 Å
Cl ×2 at 0.6667 0.3333 0.0183; neighbours 3 Mo at 2.46 Å
Cl ×2 at 0.6667 0.3333 0.4053; neighbours 3 Mo at 2.45 Å
Cl ×6 at 0.6055 0.9460 0.7781; neighbours 3 Mo at 2.46–2.47 Å, 1 Cs at 3.82 Å
Volume 355.6 Å³ per formula unit, formation energy −11.27 eV per formula unit
Same arrangement of atoms: CsW3I3Cl4

Ca2CoAlO5
Space group Cc (No. 9), 36 atoms in the conventional cell
Cell: a = 15.493 Å, b = 5.527 Å, c = 5.221 Å, β = 109.69 °
Ca ×4 at 0.1379 0.2192 0.8815; neighbours 8 O at 2.29–2.85 Å
Ca ×4 at 0.8581 0.2196 0.6034; neighbours 8 O at 2.29–2.84 Å
Al ×4 at 0.9980 0.6754 0.7070; neighbours 4 O at 1.74–1.80 Å
Co ×4 at 0.2481 0.2499 0.5026; neighbours 6 O at 1.85–2.18 Å
O ×4 at 0.9980 0.6087 0.3702; neighbours 2 Al at 1.79 Å, 2 Ca at 2.35 Å
O ×4 at 0.1013 0.1825 0.3805; neighbours 1 Al at 1.74 Å, 1 Co at 2.18 Å, 3 Ca at 2.29–2.85 Å
O ×4 at 0.8947 0.8178 0.6724; neighbours 1 Al at 1.74 Å, 1 Co at 2.17 Å, 3 Ca at 2.29–2.84 Å
O ×4 at 0.7610 0.5083 0.7594; neighbours 2 Co at 1.86–1.96 Å, 4 Ca at 2.44–2.56 Å
O ×4 at 0.2352 0.5140 0.7421; neighbours 2 Co at 1.85–1.98 Å, 4 Ca at 2.46–2.54 Å
Volume 105.2 Å³ per formula unit, formation energy −25.07 eV per formula unit

K2AgAuCl6
Space group I4/mmm (No. 139), 20 atoms in the conventional cell
Cell: a = 7.102 Å, c = 10.854 Å
K ×4 at 0.5000 0.0000 0.2500; neighbours 12 Cl at 3.56–3.70 Å
Ag ×2 at 0.5000 0.5000 0.0000; neighbours 6 Cl at 2.40–2.73 Å
Au ×2 at 0.5000 0.5000 0.5000; neighbours 4 Cl at 2.29 Å
Cl ×4 at 0.0000 0.0000 0.2790; neighbours 1 Ag at 2.40 Å, 4 K at 3.56 Å
Cl ×8 at 0.7284 0.2716 0.5000; neighbours 1 Au at 2.29 Å, 1 Ag at 2.73 Å, 4 K at 3.70 Å
Volume 273.7 Å³ per formula unit, formation energy −11.58 eV per formula unit
Same arrangement of atoms: Rb2HgAuF6, Rb2AgAuCl6